Crystal structures (calculated, from a machine-learned potential, ±0.03 eV/atom)

LiCo2O4
Space group Pmmn (No. 59), 28 atoms in the conventional cell
Cell: a = 5.548 Å, b = 9.909 Å, c = 4.802 Å
Li ×2; neighbours 6 O at 2.11–2.21 Å
Li ×2; neighbours 6 O at 2.07–2.23 Å
Co ×4; neighbours 6 O at 1.87–1.90 Å
Co ×4; neighbours 6 O at 1.86–1.88 Å
O ×8; neighbours 3 Co at 1.88–1.90 Å, 2 Li at 2.21–2.23 Å
O ×4; neighbours 3 Co at 1.86–1.88 Å, 1 Li at 2.07 Å
O ×4; neighbours 3 Co at 1.87 Å, 1 Li at 2.11 Å
Volume 66.0 Å³ per formula unit, formation energy -1.420 eV/atom

Li4CoO4
Space group Pm (No. 6), 18 atoms in the conventional cell
Cell: a = 4.778 Å, b = 6.288 Å, c = 6.341 Å, β = 91.13 °
Li ×2; neighbours 4 O at 1.84–2.31 Å
Li ×2; neighbours 4 O at 1.88–2.20 Å
Li ×1; neighbours 4 O at 1.89–1.98 Å
Li ×1; neighbours 4 O at 1.86–2.39 Å
Li ×2; neighbours 4 O at 1.90–2.03 Å
Co ×1; neighbours 4 O at 1.76–1.86 Å
Co ×1; neighbours 4 O at 1.73–1.85 Å
O ×1; neighbours 1 Co at 1.73 Å, 2 Li at 1.90 Å
O ×2; neighbours 1 Co at 1.76 Å, 3 Li at 1.84–1.92 Å
O ×1; neighbours 1 Co at 1.83 Å, 4 Li at 1.88–1.94 Å
O ×1; neighbours 1 Co at 1.86 Å, 6 Li at 1.98–2.39 Å
O ×2; neighbours 1 Co at 1.85 Å, 5 Li at 1.95–2.31 Å
O ×1; neighbours 1 Co at 1.79 Å, 4 Li at 1.86–2.03 Å
Volume 95.2 Å³ per formula unit, formation energy -1.680 eV/atom

Li4Co3O7
Space group C2/m (No. 12), 56 atoms in the conventional cell
Cell: a = 27.961 Å, b = 2.801 Å, c = 5.680 Å, β = 96.61 °
Li ×2; neighbours 6 O at 1.99–2.07 Å
Li ×4; neighbours 6 O at 1.96–2.09 Å
Li ×4; neighbours 6 O at 2.07 Å
Li ×4; neighbours 6 O at 2.03–2.19 Å
Li ×2; neighbours 6 O at 2.01 Å
Co ×4; neighbours 6 O at 1.77–1.95 Å
Co ×4; neighbours 6 O at 1.91 Å
Co ×4; neighbours 6 O at 1.90–1.92 Å
O ×4; neighbours 3 Co at 1.90–1.92 Å, 3 Li at 2.07–2.14 Å
O ×4; neighbours 2 Co at 1.88 Å, 4 Li at 1.96–2.06 Å
O ×4; neighbours 3 Co at 1.91 Å, 3 Li at 2.07 Å
O ×4; neighbours 1 Co at 1.77 Å, 5 Li at 1.99–2.03 Å
O ×4; neighbours 3 Co at 1.91–1.95 Å, 3 Li at 2.07–2.09 Å
O ×4; neighbours 3 Co at 1.91 Å, 3 Li at 2.07 Å
O ×4; neighbours 3 Co at 1.91 Å, 3 Li at 2.08–2.19 Å
Volume 110.5 Å³ per formula unit, formation energy -1.729 eV/atom

Li2CoO3
Space group P-1 (No. 2), 12 atoms in the conventional cell
Cell: a = 2.796 Å, b = 4.924 Å, c = 7.425 Å, α = 107.86 °, β = 100.65 °, γ = 90.05 °
Li ×2; neighbours 6 O at 1.96–2.16 Å
Li ×1; neighbours 6 O at 2.12–2.15 Å
Li ×1; neighbours 6 O at 2.01–2.03 Å
Co ×2; neighbours 6 O at 1.77–1.95 Å
O ×2; neighbours 3 Co at 1.91–1.95 Å, 3 Li at 2.06–2.16 Å
O ×2; neighbours 2 Co at 1.86–1.89 Å, 4 Li at 1.98–2.12 Å
O ×2; neighbours 1 Co at 1.77 Å, 5 Li at 1.96–2.15 Å
Volume 47.7 Å³ per formula unit, formation energy -1.678 eV/atom

Li9Co7O16
Space group Cm (No. 8), 64 atoms in the conventional cell
Cell: a = 9.829 Å, b = 11.194 Å, c = 4.847 Å, β = 109.12 °
Li ×2; neighbours 6 O at 1.98–2.14 Å
Li ×2; neighbours 6 O at 1.96–2.13 Å
Li ×4; neighbours 6 O at 2.06–2.12 Å
Li ×4; neighbours 6 O at 2.03–2.13 Å
Li ×4; neighbours 6 O at 1.97–2.09 Å
Li ×2; neighbours 6 O at 2.00–2.05 Å
Co ×4; neighbours 6 O at 1.85–1.93 Å
Co ×4; neighbours 6 O at 1.90 Å
Co ×2; neighbours 6 O at 1.90 Å
Co ×4; neighbours 6 O at 1.87–1.92 Å
O ×2; neighbours 2 Co at 1.85 Å, 4 Li at 1.98–2.08 Å
O ×2; neighbours 3 Co at 1.91 Å, 3 Li at 2.08 Å
O ×4; neighbours 2 Co at 1.88–1.90 Å, 4 Li at 1.97–2.06 Å
O ×4; neighbours 3 Co at 1.90–1.92 Å, 3 Li at 2.08–2.13 Å
O ×4; neighbours 3 Co at 1.90–1.93 Å, 3 Li at 2.06–2.13 Å
O ×2; neighbours 3 Co at 1.91 Å, 3 Li at 2.05–2.09 Å
O ×2; neighbours 2 Co at 1.88 Å, 4 Li at 1.96–2.03 Å
O ×4; neighbours 3 Co at 1.90–1.92 Å, 3 Li at 2.09–2.14 Å
O ×4; neighbours 2 Co at 1.87 Å, 4 Li at 1.99–2.08 Å
O ×4; neighbours 3 Co at 1.90 Å, 3 Li at 2.07–2.12 Å
Volume 251.9 Å³ per formula unit, formation energy -1.747 eV/atom

Li17Co4O16
Space group Pm (No. 6), 37 atoms in the conventional cell
Cell: a = 7.029 Å, b = 6.657 Å, c = 7.507 Å, β = 91.35 °
Li ×2; neighbours 5 O at 1.97–2.47 Å
Li ×1; neighbours 4 O at 1.90–2.02 Å
Li ×2; neighbours 4 O at 1.87–2.00 Å
Li ×2; neighbours 4 O at 1.92–2.09 Å
Li ×1; neighbours 4 O at 1.96–1.99 Å
Li ×2; neighbours 5 O at 2.04–2.40 Å
Li ×1; neighbours 4 O at 1.97–2.04 Å
Li ×2; neighbours 4 O at 1.91–1.94 Å
Li ×1; neighbours 6 O at 1.85–2.45 Å
Li ×2; neighbours 4 O at 1.88–1.99 Å
Li ×1; neighbours 4 O at 1.89–2.19 Å
Co ×1; neighbours 4 O at 1.82–1.87 Å
Co ×1; neighbours 4 O at 1.76–1.83 Å
Co ×1; neighbours 4 O at 1.75–1.78 Å
Co ×1; neighbours 4 O at 1.77–1.80 Å
O ×2; neighbours 1 Co at 1.82 Å, 4 Li at 1.88–1.97 Å
O ×1; neighbours 1 Co at 1.87 Å, 5 Li at 1.92–2.08 Å
O ×1; neighbours 1 Co at 1.83 Å, 6 Li at 1.97–2.47 Å
O ×1; neighbours 1 Co at 1.86 Å, 5 Li at 1.97–2.08 Å
O ×1; neighbours 1 Co at 1.76 Å, 3 Li at 1.87–2.19 Å
O ×2; neighbours 1 Co at 1.81 Å, 5 Li at 1.93–2.16 Å
O ×2; neighbours 1 Co at 1.78 Å, 4 Li at 1.93–2.04 Å
O ×1; neighbours 1 Co at 1.75 Å, 5 Li at 1.85–2.40 Å
O ×1; neighbours 1 Co at 1.78 Å, 5 Li at 1.97–2.16 Å
O ×1; neighbours 1 Co at 1.78 Å, 4 Li at 1.91–2.02 Å
O ×1; neighbours 1 Co at 1.80 Å, 5 Li at 1.91–2.00 Å
O ×2; neighbours 1 Co at 1.77 Å, 5 Li at 1.90–2.45 Å
Volume 351.1 Å³ per formula unit, formation energy -1.760 eV/atom

LiCo8O16
Space group P-1 (No. 2), 25 atoms in the conventional cell
Cell: a = 6.245 Å, b = 6.245 Å, c = 7.373 Å, α = 90.25 °, β = 114.89 °, γ = 107.41 °
Li ×1; neighbours 6 O at 2.06–2.08 Å
Co ×2; neighbours 6 O at 1.85–1.89 Å
Co ×2; neighbours 6 O at 1.85–1.88 Å
Co ×2; neighbours 6 O at 1.85–1.88 Å
Co ×2; neighbours 6 O at 1.85–1.88 Å
O ×2; neighbours 3 Co at 1.85–1.88 Å
O ×2; neighbours 3 Co at 1.85–1.88 Å
O ×2; neighbours 3 Co at 1.86 Å
O ×2; neighbours 3 Co at 1.87–1.88 Å, 1 Li at 2.06 Å
O ×2; neighbours 3 Co at 1.87–1.89 Å, 1 Li at 2.08 Å
O ×2; neighbours 3 Co at 1.85–1.87 Å
O ×2; neighbours 3 Co at 1.85–1.87 Å
O ×2; neighbours 3 Co at 1.88 Å, 1 Li at 2.06 Å
Volume 246.1 Å³ per formula unit, formation energy -1.051 eV/atom

Li11Co2O8
Space group C222_1 (No. 20), 84 atoms in the conventional cell
Cell: a = 9.036 Å, b = 9.242 Å, c = 9.181 Å
Li ×8; neighbours 4 O at 1.96–2.09 Å
Li ×4; neighbours 4 O at 2.01–2.03 Å
Li ×8; neighbours 4 O at 1.88–2.07 Å
Li ×8; neighbours 4 O at 1.85–1.99 Å
Li ×4; neighbours 4 O at 1.93–2.08 Å
Li ×8; neighbours 4 O at 1.91–2.15 Å
Li ×4; neighbours 4 O at 1.85–2.00 Å
Co ×4; neighbours 4 O at 1.86–1.90 Å
Co ×4; neighbours 4 O at 1.93–2.01 Å
O ×8; neighbours 6 Li at 1.85–2.09 Å, 1 Co at 2.01 Å
O ×8; neighbours 5 Li at 1.85–1.99 Å, 1 Co at 1.93 Å
O ×8; neighbours 1 Co at 1.90 Å, 6 Li at 1.98–2.15 Å
O ×8; neighbours 1 Co at 1.86 Å, 5 Li at 1.90–2.00 Å
Volume 191.7 Å³ per formula unit, formation energy -1.894 eV/atom